Crystal structures (calculated, machine-learned potential, ±0.05 eV/atom)

### BaGaH4
Space group P2_1 (No. 4), 12 atoms in the conventional cell
Cell: a = 4.953 Å, b = 4.523 Å, c = 9.436 Å, β = 90.01 °
Ba ×2 at 0.7508 0.7371 0.3051
Ga ×2 at 0.2508 0.3263 0.1283
H ×2 at 0.2509 0.6759 0.1624
H ×2 at 0.9855 0.2133 0.2072
H ×2 at 0.5181 0.2135 0.2055
H ×2 at 0.2489 0.2433 0.9668
Volume 105.7 Å³ per formula unit, formation energy -0.171 eV/atom

### BaGaH5
Space group P2_1 (No. 4), 14 atoms in the conventional cell
Cell: a = 4.940 Å, b = 4.506 Å, c = 8.532 Å, β = 90.16 °
Ba ×2 at 0.7459 0.2414 0.8382
Ga ×2 at 0.2433 0.8297 0.6402
H ×2 at 0.2440 0.1822 0.6579
H ×2 at 0.4940 0.7241 0.7454
H ×2 at 0.9737 0.7254 0.7268
H ×2 at 0.2604 0.7083 0.4689
H ×2 at 0.2464 0.2375 0.9827
Volume 95.0 Å³ per formula unit, formation energy -0.309 eV/atom

### Ba2GaHP4O14
Space group P1 (No. 1), 22 atoms in the conventional cell
Cell: a = 4.770 Å, b = 7.536 Å, c = 8.527 Å, α = 108.14 °, β = 97.66 °, γ = 105.01 °
Ba ×1 at 0.1449 0.4784 0.7475
Ba ×1 at 0.8580 0.5295 0.2615
Ga ×1 at 0.9952 0.9987 0.9971
P ×1 at 0.4567 0.8165 0.1396
P ×1 at 0.6203 0.8205 0.6233
P ×1 at 0.3827 0.1720 0.3717
P ×1 at 0.5398 0.1800 0.8597
H ×1 at 0.0340 0.0263 0.4898
O ×1 at 0.2623 0.8413 0.9964
O ×1 at 0.3239 0.6627 0.5353
O ×1 at 0.4173 0.9582 0.3139
O ×1 at 0.2142 0.1327 0.8681
O ×1 at 0.1642 0.1573 0.4907
O ×1 at 0.3459 0.6111 0.1398
O ×1 at 0.2513 0.2054 0.2152
O ×1 at 0.7446 0.7911 0.7864
O ×1 at 0.6505 0.3846 0.8563
O ×1 at 0.8333 0.8399 0.5099
O ×1 at 0.7842 0.8715 0.1368
O ×1 at 0.5695 0.0338 0.6871
O ×1 at 0.6716 0.3286 0.4679
O ×1 at 0.7354 0.1598 0.0060
Volume 273.6 Å³ per formula unit, formation energy -2.737 eV/atom

### BaGaSiH
Space group P3m1 (No. 156), 4 atoms in the conventional cell
Cell: a = 4.264 Å, c = 5.155 Å
Ba ×1 at 0.3333 0.6667 0.9996
Ga ×1 at 0.0000 0.0000 0.5424
Si ×1 at 0.6667 0.3333 0.4531
H ×1 at 0.0000 0.0000 0.8786
Volume 81.2 Å³ per formula unit, formation energy -0.505 eV/atom

### BaGaSnH
Space group P3m1 (No. 156), 4 atoms in the conventional cell
Cell: a = 4.526 Å, c = 5.266 Å
Ba ×1 at 0.6667 0.3333 0.9967
Ga ×1 at 0.3333 0.6667 0.4164
Sn ×1 at 0.0000 0.0000 0.5412
H ×1 at 0.3333 0.6667 0.0894
Volume 93.4 Å³ per formula unit, formation energy -0.616 eV/atom

### Ba2HgGa
Space group P4/mmm (No. 123), 4 atoms in the conventional cell
Cell: a = 5.795 Å, c = 4.041 Å
Ba ×2 at 0.5000 0.0000 0.0000
Ga ×1 at 0.5000 0.5000 0.5000
Hg ×1 at 0.0000 0.0000 0.5000
Volume 135.7 Å³ per formula unit, formation energy -0.476 eV/atom

### Ba6Ho2Ga4O15
Space group P2/c (No. 13), 54 atoms in the conventional cell
Cell: a = 7.923 Å, b = 5.942 Å, c = 18.372 Å, β = 91.30 °
Ba ×4 at 1.0000 0.7546 0.5786
Ba ×4 at 0.5262 0.7506 0.5902
Ba ×2 at 0.5000 0.7200 0.2500
Ba ×2 at 0.0000 0.6715 0.2500
Ho ×4 at 0.7465 0.7482 0.4100
Ga ×4 at 0.7450 0.7454 0.0585
Ga ×4 at 0.7296 0.7741 0.7660
O ×2 at 0.5000 0.1956 0.2500
O ×4 at 0.7322 0.5136 0.5025
O ×4 at 0.5472 0.7668 0.1095
O ×4 at 0.7322 0.0160 0.4921
O ×4 at 0.8102 0.3338 0.1819
O ×4 at 0.7482 0.4492 0.3368
O ×4 at 0.7787 0.9560 0.3090
O ×4 at 0.9676 0.7559 0.0906
Volume 432.4 Å³ per formula unit, formation energy -3.015 eV/atom

### Ba2InGaO5
Space group Ima2 (No. 46), 36 atoms in the conventional cell
Cell: a = 15.439 Å, b = 6.104 Å, c = 5.901 Å
Ba ×8 at 0.3813 0.0057 0.4866
In ×4 at 0.5000 0.0000 0.9859
Ga ×4 at 0.2500 0.9352 0.9870
O ×8 at 0.0113 0.7495 0.7363
O ×8 at 0.3545 0.0715 0.9834
O ×4 at 0.2500 0.7437 0.7419
Volume 139.0 Å³ per formula unit, formation energy -2.591 eV/atom